# Relaxed crystal structures (calculated, ±1.2 kcal/mol per atom)

LiVP2O7
Space group P2_1/c (No. 14), 44 atoms in the conventional cell
Cell: a = 8.203 Å, b = 4.959 Å, c = 13.236 Å, β = 116.36 °
Li ×4 at 0.4188 0.2403 0.3050; neighbours 5 O at 2.09–2.42 Å
V ×4 at 0.2679 0.2605 0.0328; neighbours 6 O at 1.92–2.10 Å
P ×4 at 0.1746 0.7421 0.1464; neighbours 4 O at 1.49–1.60 Å
P ×4 at 0.7012 0.2635 0.6153; neighbours 4 O at 1.49–1.60 Å
O ×4 at 0.2485 0.4555 0.1604; neighbours 1 P at 1.52 Å, 1 V at 2.01 Å, 1 Li at 2.09 Å
O ×4 at 0.3161 0.9411 0.1438; neighbours 1 P at 1.54 Å, 1 V at 2.08 Å, 2 Li at 2.21–2.42 Å
O ×4 at 0.4720 0.8557 0.3866; neighbours 1 P at 1.53 Å, 1 V at 1.97 Å, 1 Li at 2.14 Å
O ×4 at 0.6843 0.5652 0.5922; neighbours 1 P at 1.52 Å, 1 V at 2.10 Å, 1 Li at 2.13 Å
O ×4 at 0.8488 0.2062 0.7416; neighbours 2 P at 1.60 Å
O ×4 at 0.7679 0.1120 0.5437; neighbours 1 P at 1.49 Å, 1 V at 1.97 Å
O ×4 at 0.0108 0.2114 0.9461; neighbours 1 P at 1.49 Å, 1 V at 1.92 Å
Volume 120.6 Å³ per formula unit, formation energy -659 kcal/mol

Sn3P4
Space group R-3m (No. 166), 21 atoms in the conventional cell
Cell: a = 4.061 Å, c = 34.640 Å
Sn ×3 at 0.6667 0.3333 0.3333; neighbours 6 P at 2.68 Å
Sn ×6 at 0.6667 0.3333 0.1992; neighbours 3 P at 2.63 Å, 3 Sn at 3.25 Å
P ×6 at 0.3333 0.6667 0.0373; neighbours 1 P at 2.16 Å, 3 Sn at 2.68 Å
P ×6 at 0.3333 0.6667 0.0995; neighbours 1 P at 2.16 Å, 3 Sn at 2.63 Å
Volume 164.9 Å³ per formula unit, formation energy 9 kcal/mol

Sr2MgTl
Space group P4/mmm (No. 123), 4 atoms in the conventional cell
Cell: a = 5.743 Å, c = 4.055 Å
Sr ×2 at 0.0000 0.5000 0.5000; neighbours 4 Tl at 3.51 Å, 4 Mg at 3.51 Å, 6 Sr at 4.05 Å
Mg ×1 at 0.0000 0.0000 0.0000; neighbours 8 Sr at 3.51 Å
Tl ×1 at 0.5000 0.5000 0.0000; neighbours 8 Sr at 3.51 Å
Volume 133.7 Å³ per formula unit, formation energy -28 kcal/mol
Same arrangement of atoms: Ca2ZnCd, Ca2InPb

AlH10C3N
Space group C2/c (No. 15), 120 atoms in the conventional cell
Cell: a = 9.862 Å, b = 10.872 Å, c = 10.404 Å, β = 112.71 °
Al ×8 at 0.0307 0.0565 0.6297; neighbours 2 H at 1.59–1.64 Å, 2 N at 1.93–2.00 Å
H ×8 at 0.6012 0.4444 0.5699; neighbours 1 Al at 1.64 Å
H ×8 at 0.0654 0.1967 0.6131; neighbours 1 Al at 1.59 Å
H ×8 at 0.7572 0.3883 0.9790; neighbours 1 C at 1.09 Å
H ×8 at 0.7706 0.3726 0.8150; neighbours 1 C at 1.09 Å
H ×8 at 0.1060 0.8344 0.8337; neighbours 1 C at 1.09 Å
H ×8 at 0.7189 0.7068 0.8792; neighbours 1 C at 1.09 Å
H ×8 at 0.8091 0.6002 0.0121; neighbours 1 C at 1.10 Å
H ×8 at 0.8477 0.6201 0.7342; neighbours 1 C at 1.09 Å
H ×8 at 0.9430 0.5155 0.8690; neighbours 1 C at 1.09 Å
H ×8 at 0.9709 0.6750 0.8979; neighbours 1 C at 1.09 Å
C ×8 at 0.6975 0.3990 0.8665; neighbours 3 H at 1.09 Å, 1 N at 1.48 Å
C ×8 at 0.7650 0.6142 0.8990; neighbours 2 H at 1.09 Å, 1 N at 1.48 Å, 1 C at 1.52 Å
C ×8 at 0.8887 0.6048 0.8465; neighbours 3 H at 1.09 Å, 1 C at 1.52 Å
N ×8 at 0.3565 0.5263 0.6673; neighbours 2 C at 1.48 Å, 2 Al at 1.93–2.00 Å
Volume 128.6 Å³ per formula unit, formation energy -65 kcal/mol

MgMn2S4
Space group Fd-3m (No. 227), 56 atoms in the conventional cell, origin choice 2
Cell: a = 10.246 Å
Mg ×8 at 0.3750 0.8750 0.8750; neighbours 4 S at 2.42 Å
Mn ×16 at 0.0000 0.0000 0.0000; neighbours 6 S at 2.45 Å
S ×32 at 0.2388 0.7388 0.7388; neighbours 1 Mg at 2.42 Å, 3 Mn at 2.45 Å
Volume 134.5 Å³ per formula unit, formation energy -164 kcal/mol
Same arrangement of atoms: MgTm2S4, MgLa2Se4, CuZr2S4, MgHo2Se4

TbNi2B2
Space group C2/c (No. 15), 20 atoms in the conventional cell
Cell: a = 8.405 Å, b = 5.255 Å, c = 6.871 Å, β = 127.05 °
Tb ×4 at 0.0000 0.1190 0.7500; neighbours 8 B at 2.70–3.30 Å, 10 Ni at 2.81–3.33 Å, 4 Tb at 3.66–3.74 Å
Ni ×8 at 0.3728 0.9068 0.3000; neighbours 4 B at 2.02–2.07 Å, 2 Ni at 2.45–2.61 Å, 5 Tb at 2.81–3.33 Å
B ×8 at 0.6703 0.1749 0.0231; neighbours 1 B at 1.74 Å, 4 Ni at 2.02–2.07 Å, 4 Tb at 2.70–3.30 Å
Volume 60.6 Å³ per formula unit, formation energy -62 kcal/mol